# Relaxed crystal structures (computed, machine-learned potential, ±3 kJ/mol per atom)

Ca6In2NF
Space group Fm-3m (No. 225), 40 atoms in the conventional cell
Cell: a = 9.869 Å
Ca ×24; neighbours 1 N at 2.38 Å, 1 F at 2.56 Å, 4 Ca at 3.37 Å, 4 In at 3.49 Å
In ×8; neighbours 12 Ca at 3.49 Å
N ×4; neighbours 6 Ca at 2.38 Å
F ×4; neighbours 6 Ca at 2.56 Å
Volume 240.3 Å³ per formula unit, formation energy −1073 kJ/mol

KCaF3
Space group Pnma (No. 62), 20 atoms in the conventional cell
Cell: a = 6.216 Å, b = 8.660 Å, c = 6.086 Å
K ×4; neighbours 8 F at 2.63–3.07 Å
Ca ×4; neighbours 6 F at 2.24 Å
F ×4; neighbours 2 Ca at 2.24 Å, 2 K at 2.63–2.71 Å
F ×8; neighbours 2 Ca at 2.24 Å, 3 K at 2.65–3.07 Å
Volume 81.9 Å³ per formula unit, formation energy −1799 kJ/mol

KCa7Si3O12F3
Space group P31c (No. 159), 52 atoms in the conventional cell
Cell: a = 10.767 Å, c = 6.591 Å
K ×2; neighbours 3 F at 2.64 Å, 9 O at 2.82–3.28 Å
Ca ×2; neighbours 6 O at 2.35–2.41 Å
Ca ×6; neighbours 6 O at 2.28–2.85 Å, 2 F at 2.29–2.33 Å
Ca ×6; neighbours 6 O at 2.31–2.72 Å, 2 F at 2.34–2.48 Å
Si ×6; neighbours 4 O at 1.63 Å
O ×6; neighbours 1 Si at 1.63 Å, 3 Ca at 2.29–2.37 Å, 1 K at 3.10 Å
O ×6; neighbours 1 Si at 1.63 Å, 4 Ca at 2.28–2.74 Å, 1 K at 2.82 Å
O ×6; neighbours 1 Si at 1.63 Å, 4 Ca at 2.45–2.85 Å, 1 K at 3.28 Å
O ×6; neighbours 1 Si at 1.63 Å, 3 Ca at 2.35–2.41 Å
F ×6; neighbours 4 Ca at 2.29–2.48 Å, 1 K at 2.64 Å
Volume 330.9 Å³ per formula unit, formation energy −8781 kJ/mol

KCaV2F9
Space group C222_1 (No. 20), 156 atoms in the conventional cell
Cell: a = 7.343 Å, b = 12.531 Å, c = 23.189 Å
K ×4; neighbours 10 F at 2.74–3.15 Å
K ×8; neighbours 10 F at 2.70–3.18 Å
Ca ×4; neighbours 8 F at 2.17–2.63 Å
Ca ×8; neighbours 8 F at 2.23–2.69 Å
V ×8; neighbours 6 F at 1.90–1.97 Å
V ×8; neighbours 6 F at 1.89–1.97 Å
V ×8; neighbours 6 F at 1.87–1.95 Å
F ×8; neighbours 1 V at 1.91 Å, 1 Ca at 2.42 Å, 2 K at 2.70–3.18 Å
F ×8; neighbours 1 V at 1.90 Å, 1 Ca at 2.44 Å, 2 K at 2.78–2.94 Å
F ×8; neighbours 2 V at 1.95 Å, 1 Ca at 2.65 Å
F ×8; neighbours 1 V at 1.89 Å, 1 Ca at 2.24 Å, 1 K at 2.85 Å
F ×8; neighbours 1 V at 1.87 Å, 1 Ca at 2.17 Å
F ×8; neighbours 2 V at 1.93 Å, 1 Ca at 2.63 Å
F ×4; neighbours 2 V at 1.93 Å
F ×8; neighbours 1 V at 1.90 Å, 1 Ca at 2.23 Å, 1 K at 2.83 Å
F ×8; neighbours 1 V at 1.91 Å, 1 Ca at 2.46 Å, 2 K at 2.74–2.75 Å
F ×8; neighbours 1 V at 1.90 Å, 1 Ca at 2.44 Å, 2 K at 2.76–3.02 Å
F ×8; neighbours 1 V at 1.91 Å, 1 Ca at 2.45 Å, 2 K at 2.74–2.94 Å
F ×8; neighbours 2 V at 1.95 Å, 1 Ca at 2.69 Å
F ×8; neighbours 1 V at 1.90 Å, 1 Ca at 2.42 Å, 2 K at 2.72–3.15 Å
F ×8; neighbours 2 V at 1.97 Å, 1 K at 2.83 Å
Volume 177.8 Å³ per formula unit, formation energy −4300 kJ/mol

NaCaLaF6
Space group P3 (No. 143), 9 atoms in the conventional cell
Cell: a = 6.036 Å, c = 3.743 Å
Na ×1; neighbours 6 F at 2.30–2.34 Å
Ca ×1; neighbours 9 F at 2.35–2.48 Å
La ×1; neighbours 9 F at 2.40–2.47 Å
F ×3; neighbours 1 Na at 2.34 Å, 1 La at 2.40 Å, 2 Ca at 2.45–2.48 Å
F ×3; neighbours 1 Na at 2.30 Å, 1 Ca at 2.35 Å, 2 La at 2.46 Å
Volume 118.1 Å³ per formula unit, formation energy −3528 kJ/mol

LiCaNiF6
Space group C2/c (No. 15), 36 atoms in the conventional cell
Cell: a = 5.126 Å, b = 8.504 Å, c = 9.724 Å, β = 91.55 °
Li ×4; neighbours 6 F at 1.90–2.05 Å
Ca ×4; neighbours 6 F at 2.23–2.29 Å
Ni ×4; neighbours 6 F at 1.81–1.97 Å
F ×8; neighbours 1 Ni at 1.81 Å, 1 Li at 2.05 Å, 1 Ca at 2.29 Å
F ×8; neighbours 1 Li at 1.90 Å, 1 Ni at 1.97 Å, 1 Ca at 2.23 Å
F ×8; neighbours 1 Ni at 1.81 Å, 1 Li at 2.03 Å, 1 Ca at 2.29 Å
Volume 105.9 Å³ per formula unit, formation energy −2550 kJ/mol

# Relaxed crystal structure (±0.7 kcal/mol per atom)

### LiCaTa2O6F
Space group Imma (No. 74), 44 atoms in the conventional cell
Cell: a = 7.260 Å, b = 7.360 Å, c = 10.304 Å
Li ×4 at 0.2500 0.2500 0.7500
Ca ×4 at 0.5000 0.5000 0.5000
Ta ×4 at 0.5000 0.0000 0.0000
Ta ×4 at 0.2500 0.7500 0.7500
O ×16 at 0.1982 0.4423 0.3763
O ×4 at 0.5000 0.7500 0.0654
O ×4 at 0.0000 0.7500 0.8248
F ×4 at 0.0000 0.2500 0.8679
Volume 137.6 Å³ per formula unit, formation energy -820 kcal/mol